# Relaxed crystal structures (computed, ±0.05 eV per atom)

### Na8TiAs4
Space group Fd-3m (No. 227), 104 atoms in the conventional cell, origin choice 2
Cell: a = 13.677 Å
Na ×16 at 0.7500 0.2500 0.0000; neighbours 2 Ti at 2.96 Å, 6 As at 3.18 Å, 6 Na at 3.21 Å
Na ×48 at 0.8456 0.6250 0.1250; neighbours 4 As at 2.98–3.13 Å, 6 Na at 3.21–3.47 Å, 1 Ti at 3.82 Å
Ti ×8 at 0.1250 0.1250 0.6250; neighbours 4 As at 2.50 Å, 10 Na at 2.96–3.82 Å
As ×32 at 0.0194 0.0194 0.7306; neighbours 1 Ti at 2.50 Å, 9 Na at 2.98–3.18 Å
Volume 319.8 Å³ per formula unit, formation energy -8.17 eV per formula unit

### Na2TlAs
Space group Imm2 (No. 44), 8 atoms in the conventional cell
Cell: a = 4.273 Å, b = 8.188 Å, c = 6.153 Å
Na ×4 at 0.5000 0.8075 0.3146; neighbours 3 As at 3.00–3.03 Å, 5 Na at 3.15–3.86 Å, 4 Tl at 3.29–3.63 Å
Tl ×2 at 0.0000 0.5000 0.2832; neighbours 2 As at 2.84 Å, 8 Na at 3.29–3.63 Å
As ×2 at 0.5000 0.5000 0.5883; neighbours 2 Tl at 2.84 Å, 6 Na at 3.00–3.03 Å
Volume 107.6 Å³ per formula unit, formation energy -1.27 eV per formula unit

### NaZnAs
Space group P4/nmm (No. 129), 6 atoms in the conventional cell, origin choice 2
Cell: a = 4.147 Å, c = 7.026 Å
Na ×2 at 0.7500 0.7500 0.6466; neighbours 5 As at 3.01–3.08 Å, 4 Zn at 3.23 Å, 8 Na at 3.58–4.15 Å
Zn ×2 at 0.2500 0.7500 0.0000; neighbours 4 As at 2.58 Å, 4 Zn at 2.93 Å, 4 Na at 3.23 Å
As ×2 at 0.2500 0.2500 0.7817; neighbours 4 Zn at 2.58 Å, 5 Na at 3.01–3.08 Å
Volume 60.4 Å³ per formula unit, formation energy -1.59 eV per formula unit
Same arrangement of atoms: KMnSb, TbMnSi, RbCaSb, BaMgGe

### Nb2As
Space group Pmma (No. 51), 54 atoms in the conventional cell
Cell: a = 18.406 Å, b = 3.501 Å, c = 14.149 Å
Nb ×2 at 0.5000 0.5000 0.0000; neighbours 4 As at 2.63–2.71 Å, 10 Nb at 2.85–3.50 Å
Nb ×2 at 0.5000 0.0000 0.5000; neighbours 4 As at 2.57–2.82 Å, 10 Nb at 3.02–3.50 Å
Nb ×2 at 0.2500 0.5000 0.1191; neighbours 2 As at 2.68 Å, 12 Nb at 2.90–3.73 Å
Nb ×2 at 0.2500 0.5000 0.3830; neighbours 4 As at 2.71 Å, 13 Nb at 3.04–3.73 Å
Nb ×2 at 0.2500 0.5000 0.8902; neighbours 3 As at 2.69–2.85 Å, 11 Nb at 2.97–3.50 Å
Nb ×2 at 0.2500 0.0000 0.5582; neighbours 4 As at 2.55–2.66 Å, 10 Nb at 2.94–3.50 Å
Nb ×4 at 0.4369 0.5000 0.3407; neighbours 5 As at 2.63–3.01 Å, 11 Nb at 2.95–3.64 Å
Nb ×4 at 0.3778 0.5000 0.5696; neighbours 5 As at 2.66–2.90 Å, 11 Nb at 2.94–3.64 Å
Nb ×4 at 0.4982 0.0000 0.1589; neighbours 5 As at 2.55–2.66 Å, 10 Nb at 2.85–3.61 Å
Nb ×4 at 0.3500 0.0000 0.0032; neighbours 4 As at 2.68 Å, 13 Nb at 3.00–3.68 Å
Nb ×4 at 0.3328 0.0000 0.2417; neighbours 3 As at 2.58–2.71 Å, 11 Nb at 2.90–3.50 Å
Nb ×4 at 0.8361 0.0000 0.2373; neighbours 5 As at 2.53–2.59 Å, 10 Nb at 2.97–3.50 Å
As ×2 at 0.2500 0.5000 0.6891; neighbours 9 Nb at 2.55–2.90 Å
As ×4 at 0.3953 0.5000 0.1350; neighbours 9 Nb at 2.58–3.01 Å
As ×4 at 0.8957 0.5000 0.1271; neighbours 8 Nb at 2.59–2.69 Å
As ×4 at 0.3563 0.0000 0.4309; neighbours 9 Nb at 2.63–2.82 Å
As ×4 at 0.9545 0.0000 0.3282; neighbours 7 Nb at 2.53–2.67 Å
Volume 50.6 Å³ per formula unit, formation energy -2.01 eV per formula unit


### NbSiAs
Space group P4/nmm (No. 129), 6 atoms in the conventional cell, origin choice 2
Cell: a = 3.490 Å, c = 7.852 Å
Nb ×2 at 0.7500 0.7500 0.7446; neighbours 4 Si at 2.66 Å, 5 As at 2.68–2.79 Å, 4 Nb at 3.49 Å
Si ×2 at 0.2500 0.7500 0.0000; neighbours 4 Si at 2.47 Å, 4 Nb at 2.66 Å
As ×2 at 0.2500 0.2500 0.6111; neighbours 5 Nb at 2.68–2.79 Å
Volume 47.8 Å³ per formula unit, formation energy -1.98 eV per formula unit

---

### Nb12TlAsTe15
Space group P-6 (No. 174), 29 atoms in the conventional cell
Cell: a = 10.566 Å, c = 7.252 Å
Nb ×3 at 0.1053 0.6197 0.0000; neighbours 6 Te at 2.77–2.91 Å, 6 Nb at 2.92–3.82 Å
Nb ×3 at 0.1030 0.6226 0.5000; neighbours 6 Te at 2.77–2.97 Å, 6 Nb at 3.06–3.88 Å
Nb ×6 at 0.8873 0.3885 0.7649; neighbours 1 As at 2.71 Å, 5 Te at 2.75–2.98 Å, 6 Nb at 2.92–3.84 Å
Tl ×1 at 0.0000 0.0000 0.0000; neighbours 3 Te at 3.30 Å
Te ×3 at 0.0626 0.3391 0.0000; neighbours 4 Nb at 2.75–2.91 Å, 1 Tl at 3.30 Å
Te ×3 at 0.0537 0.3397 0.5000; neighbours 4 Nb at 2.77–2.97 Å
Te ×6 at 0.9366 0.6734 0.7523; neighbours 4 Nb at 2.77–2.98 Å
Te ×1 at 0.6667 0.3333 0.5000; neighbours 6 Nb at 2.85 Å
Te ×2 at 0.3333 0.6667 0.7477; neighbours 6 Nb at 2.86 Å
As ×1 at 0.6667 0.3333 0.0000; neighbours 6 Nb at 2.71 Å
Volume 701.1 Å³ per formula unit, formation energy -17.24 eV per formula unit

---

### NdAs2
Space group P2_1/c (No. 14), 12 atoms in the conventional cell
Cell: a = 4.090 Å, b = 6.778 Å, c = 10.404 Å, β = 106.85 °
Nd ×4 at 0.9123 0.1872 0.6396; neighbours 10 As at 2.97–3.95 Å, 6 Nd at 4.04–4.54 Å
As ×4 at 0.2717 0.1232 0.9496; neighbours 2 As at 2.48–2.50 Å, 5 Nd at 3.07–3.95 Å
As ×4 at 0.4603 0.6422 0.1720; neighbours 1 As at 2.48 Å, 5 Nd at 2.97–3.17 Å
Volume 69.0 Å³ per formula unit, formation energy -3.53 eV per formula unit

---

### NdNiAs
Space group P6_3/mmc (No. 194), 12 atoms in the conventional cell
Cell: a = 4.102 Å, c = 15.738 Å
Nd ×2 at 0.0000 0.0000 0.7500; neighbours 6 Ni at 3.05 Å, 6 As at 3.10 Å, 8 Nd at 3.93–4.10 Å
Nd ×2 at 0.0000 0.0000 0.5000; neighbours 6 As at 3.06 Å, 6 Ni at 3.11 Å, 8 Nd at 3.93–4.10 Å
Ni ×4 at 0.6667 0.3333 0.6283; neighbours 3 As at 2.37 Å, 6 Nd at 3.05–3.11 Å
As ×4 at 0.6667 0.3333 0.1228; neighbours 3 Ni at 2.37 Å, 6 Nd at 3.06–3.10 Å
Volume 57.3 Å³ per formula unit, formation energy -3.61 eV per formula unit
Same arrangement of atoms: YbNiAs, DyNiAs, CeNiP, TmNiAs

---

### NdNiAs
Space group P-6m2 (No. 187), 3 atoms in the conventional cell
Cell: a = 4.090 Å, c = 3.971 Å
Nd ×1 at 0.3333 0.6667 0.5000; neighbours 6 As at 3.09 Å, 6 Ni at 3.09 Å, 8 Nd at 3.97–4.09 Å
Ni ×1 at 0.0000 0.0000 0.0000; neighbours 3 As at 2.36 Å, 6 Nd at 3.09 Å
As ×1 at 0.6667 0.3333 0.0000; neighbours 3 Ni at 2.36 Å, 6 Nd at 3.09 Å
Volume 57.5 Å³ per formula unit, formation energy -3.58 eV per formula unit
Same arrangement of atoms: TbZnSi, CaAgP, CeCuSi, NdCuSi

---

### NdNi2As2
Space group I4/mmm (No. 139), 10 atoms in the conventional cell
Cell: a = 4.061 Å, c = 9.878 Å
Nd ×2 at 0.5000 0.5000 0.5000; neighbours 10 As at 3.15–3.65 Å, 8 Ni at 3.20 Å, 4 Nd at 4.06 Å
Ni ×4 at 0.5000 0.0000 0.2500; neighbours 4 As at 2.35 Å, 4 Ni at 2.87 Å, 4 Nd at 3.20 Å
As ×4 at 0.0000 0.0000 0.3696; neighbours 4 Ni at 2.35 Å, 1 As at 2.58 Å, 5 Nd at 3.15–3.65 Å
Volume 81.5 Å³ per formula unit, formation energy -4.67 eV per formula unit
Same arrangement of atoms: LaCo2As2, EuCo2Si2, PrRu2Ge2, GdPd2Si2


# Isostructural TAs2, T = La, Ce, Pr and Nd, P2_1/c (No. 14)

compound: LaAs2, CeAs2, PrAs2, NdAs2
a (Å): 4.201, 4.142, 4.118, 4.090
b (Å): 6.896, 6.832, 6.799, 6.778
c (Å): 10.626, 10.505, 10.463, 10.404
β (°): 106.6, 106.7, 106.9, 106.8
T–As distance (Å): 3.04, 3.01, 2.99, 2.97
energy of formation (eV per formula unit): -3.62, -3.56, -3.54, -3.53


# Relaxed crystal structure (±0.007 eV/atom)

### As
Space group R-3m (No. 166), 6 atoms in the conventional cell
Cell: a = 3.742 Å, c = 10.567 Å
As ×6 at 0.3333 0.6667 0.8943; neighbours 3 As at 2.52 Å
Volume 21.4 Å³ per formula unit, formation energy 0.000 eV/atom
Same arrangement of atoms: P


# Isostructural T5As3, T = Ca, Sr and Ba, P6_3/mcm (No. 193) (±0.05 eV per atom)

compound  a (Å)  c (Å)  volume per formula unit (Å³)  formation energy from the elements (eV per formula unit)
Ca5As3    8.469  6.744  209.4                         -9.82
Sr5As3    8.958  7.183  249.6                         -9.75
Ba5As3    9.448  7.579  292.9                         -9.63


# Isostructural RAgZnAs2, R = La, Pr, Sm and Tb, P3m1 (No. 156) (±1.2 kcal/mol per atom)

| compound | a (Å) | c (Å) | R–As distance (Å) | energy of formation (kcal/mol) |
| --- | --- | --- | --- | --- |
| LaAgZnAs2 | 4.309 | 6.962 | 2.99 | -91 |
| PrAgZnAs2 | 4.266 | 6.885 | 2.94 | -89 |
| SmAgZnAs2 | 4.235 | 6.831 | 2.90 | -88 |
| TbAgZnAs2 | 4.203 | 6.799 | 2.86 | -86 |